Crystal structures (calculated, machine-learned potential, ±0.05 eV per atom)

### TiTaMn2
Space group Fm-3m (No. 225), 16 atoms in the conventional cell
Cell: a = 6.047 Å
Ta ×4 at 0.5000 0.5000 0.5000; neighbours 8 Mn at 2.62 Å, 6 Ti at 3.02 Å
Ti ×4 at 0.5000 0.5000 0.0000; neighbours 8 Mn at 2.62 Å, 6 Ta at 3.02 Å
Mn ×8 at 0.7500 0.2500 0.7500; neighbours 4 Ta at 2.62 Å, 4 Ti at 2.62 Å, 6 Mn at 3.02 Å
Volume 55.3 Å³ per formula unit, formation energy -0.91 eV per formula unit
Same arrangement of atoms: Sc2TcAu, MgPd2In, LiZrPt2, ScPd2Si

### BaEr2Se4
Space group Pnma (No. 62), 28 atoms in the conventional cell
Cell: a = 12.611 Å, b = 4.161 Å, c = 14.958 Å
Ba ×4 at 0.7592 0.7500 0.3364; neighbours 8 Se at 3.29–3.46 Å
Er ×4 at 0.4352 0.7500 0.3904; neighbours 6 Se at 2.80–2.85 Å
Er ×4 at 0.4196 0.7500 0.8993; neighbours 6 Se at 2.80–2.85 Å
Se ×4 at 0.2062 0.7500 0.8369; neighbours 3 Er at 2.85 Å, 2 Ba at 3.35 Å
Se ×4 at 0.1253 0.7500 0.5243; neighbours 3 Er at 2.83–2.85 Å, 2 Ba at 3.29 Å
Se ×4 at 0.5243 0.7500 0.2167; neighbours 3 Er at 2.80–2.83 Å, 2 Ba at 3.44–3.46 Å
Se ×4 at 0.4155 0.7500 0.5766; neighbours 3 Er at 2.80–2.85 Å, 2 Ba at 3.30 Å
Volume 196.3 Å³ per formula unit, formation energy -16.18 eV per formula unit

### HgS
Space group F-43m (No. 216), 8 atoms in the conventional cell
Cell: a = 5.851 Å
Hg ×4 at 0.2500 0.7500 0.7500; neighbours 4 S at 2.53 Å
S ×4 at 0.0000 0.0000 0.0000; neighbours 4 Hg at 2.53 Å
Volume 50.1 Å³ per formula unit, formation energy -0.47 eV per formula unit
Same arrangement of atoms: IrN, AgI, GeC, InN

### CaAl2Si4Cl3O12
Space group Cm (No. 8), 88 atoms in the conventional cell
Cell: a = 12.948 Å, b = 13.307 Å, c = 9.592 Å, β = 97.73 °
Ca ×2 at 0.8713 0.0000 0.8140; neighbours 5 O at 2.30–2.44 Å
Ca ×2 at 0.1957 0.0000 0.2232; neighbours 5 O at 2.36–2.55 Å, 3 Cl at 3.01–3.03 Å
Al ×4 at 0.4073 0.7248 0.9145; neighbours 4 O at 1.70–1.81 Å
Al ×4 at 0.5257 0.6285 0.6760; neighbours 4 O at 1.73–1.74 Å
Si ×4 at 0.7991 0.8871 0.1422; neighbours 4 O at 1.61 Å
Si ×4 at 0.6231 0.2798 0.1165; neighbours 4 O at 1.56–1.65 Å
Si ×4 at 0.5088 0.3803 0.3500; neighbours 4 O at 1.56–1.65 Å
Si ×4 at 0.2237 0.1187 0.8884; neighbours 4 O at 1.57–1.69 Å
Cl ×4 at 0.4863 0.1291 0.3412
Cl ×2 at 0.3715 0.0000 0.6234
Cl ×4 at 0.3158 0.8649 0.4427; neighbours 1 Ca at 3.03 Å
Cl ×2 at 0.4167 0.0000 0.1569; neighbours 1 Ca at 3.01 Å
O ×4 at 0.4207 0.6636 0.7609; neighbours 2 Al at 1.71–1.74 Å, 1 Ca at 2.34 Å
O ×2 at 0.7553 0.0000 0.1586; neighbours 2 Si at 1.62 Å
O ×4 at 0.5988 0.3370 0.2601; neighbours 2 Si at 1.64 Å, 1 Ca at 2.55 Å
O ×2 at 0.2346 0.0000 0.8680; neighbours 2 Si at 1.60 Å
O ×4 at 0.3351 0.1682 0.9053; neighbours 1 Si at 1.57 Å, 1 Al at 1.70 Å
O ×4 at 0.7066 0.8085 0.1593; neighbours 2 Si at 1.61 Å
O ×4 at 0.5211 0.6662 0.5012; neighbours 1 Si at 1.56 Å, 1 Al at 1.74 Å
O ×4 at 0.6414 0.3313 0.7724; neighbours 1 Si at 1.58 Å, 1 Al at 1.74 Å
O ×4 at 0.3932 0.6339 0.2681; neighbours 2 Si at 1.61 Å
O ×4 at 0.5214 0.7551 0.0231; neighbours 1 Si at 1.56 Å, 1 Al at 1.74 Å
O ×4 at 0.8429 0.8772 0.9937; neighbours 1 Si at 1.61 Å, 1 Al at 1.81 Å, 1 Ca at 2.44 Å
O ×2 at 0.0080 0.0000 0.6842; neighbours 2 Al at 1.73 Å, 1 Ca at 2.30 Å
O ×4 at 0.1814 0.1257 0.0475; neighbours 2 Si at 1.65–1.69 Å, 1 Ca at 2.36 Å
O ×2 at 0.0424 0.0000 0.3452; neighbours 2 Si at 1.65 Å, 1 Ca at 2.44 Å
Volume 409.4 Å³ per formula unit, formation energy -58.93 eV per formula unit

### ZnH11C5NO6
Space group Cc (No. 9), 96 atoms in the conventional cell
Cell: a = 14.070 Å, b = 8.147 Å, c = 8.579 Å, β = 121.46 °
Zn ×4 at 0.0012 0.2515 0.0015; neighbours 6 O at 2.08–2.13 Å
H ×4 at 0.1886 0.6385 0.0651; neighbours 1 C at 1.09 Å
H ×4 at 0.6910 0.3385 0.9814; neighbours 1 C at 1.08 Å
H ×4 at 0.1248 0.8055 0.1079; neighbours 1 C at 1.08 Å
H ×4 at 0.2496 0.3475 0.2453; neighbours 1 C at 1.10 Å
H ×4 at 0.0043 0.5687 0.8221; neighbours 1 C at 1.10 Å
H ×4 at 0.0390 0.9533 0.2411; neighbours 1 C at 1.10 Å
H ×4 at 0.8628 0.2538 0.2487; neighbours 1 N at 1.04 Å
H ×4 at 0.8126 0.4291 0.2827; neighbours 1 N at 1.04 Å
H ×4 at 0.8834 0.2609 0.5453; neighbours 1 C at 1.09 Å
H ×4 at 0.2920 0.6012 0.4067; neighbours 1 C at 1.09 Å
H ×4 at 0.7354 0.2866 0.4331; neighbours 1 C at 1.09 Å
C ×4 at 0.1934 0.7696 0.0915; neighbours 3 H at 1.08 Å, 1 N at 1.48 Å
C ×4 at 0.7488 0.7128 0.2483; neighbours 1 H at 1.10 Å, 2 O at 1.25 Å
C ×4 at 0.0334 0.4781 0.7617; neighbours 1 H at 1.10 Å, 2 O at 1.26 Å
C ×4 at 0.9785 0.0251 0.2563; neighbours 1 H at 1.10 Å, 2 O at 1.25 Å
C ×4 at 0.8032 0.2332 0.4244; neighbours 3 H at 1.09 Å, 1 N at 1.48 Å
N ×4 at 0.7998 0.3034 0.2628; neighbours 2 H at 1.04 Å, 2 C at 1.48 Å
O ×4 at 0.6574 0.6393 0.1632; neighbours 1 C at 1.25 Å, 1 Zn at 2.10 Å
O ×4 at 0.0506 0.5254 0.6393; neighbours 1 C at 1.26 Å, 1 Zn at 2.08 Å
O ×4 at 0.0481 0.3336 0.8213; neighbours 1 C at 1.26 Å, 1 Zn at 2.08 Å
O ×4 at 0.4425 0.4682 0.3513; neighbours 1 C at 1.25 Å, 1 Zn at 2.11 Å
O ×4 at 0.9486 0.1623 0.1758; neighbours 1 C at 1.27 Å, 1 Zn at 2.11 Å
O ×4 at 0.8413 0.6399 0.3384; neighbours 1 C at 1.26 Å, 1 Zn at 2.13 Å
Volume 209.7 Å³ per formula unit, formation energy -17.83 eV per formula unit

### Th2NI2
Space group P-3m1 (No. 164), 5 atoms in the conventional cell
Cell: a = 3.849 Å, c = 10.734 Å
Th ×2 at 0.3333 0.6667 0.1232; neighbours 3 N at 2.59 Å, 3 I at 3.20 Å
I ×2 at 0.3333 0.6667 0.6622; neighbours 3 Th at 3.20 Å
N ×1 at 0.0000 0.0000 0.0000; neighbours 6 Th at 2.59 Å
Volume 137.7 Å³ per formula unit, formation energy -6.99 eV per formula unit
Same arrangement of atoms: Nb2CS2

### Ta2Se8I
Space group F222 (No. 22), 88 atoms in the conventional cell
Cell: a = 12.732 Å, b = 13.417 Å, c = 13.458 Å
Ta ×4 at 0.5000 0.5000 0.5000; neighbours 8 Se at 2.59–2.70 Å
Ta ×4 at 0.5000 0.0000 0.5000; neighbours 8 Se at 2.60–2.69 Å
Ta ×8 at 0.7475 0.0000 0.5000; neighbours 8 Se at 2.61–2.69 Å
Se ×16 at 0.8803 0.0848 0.3698; neighbours 1 Se at 2.39 Å, 2 Ta at 2.59–2.69 Å
Se ×16 at 0.8804 0.3687 0.4142; neighbours 1 Se at 2.40 Å, 2 Ta at 2.60–2.66 Å
Se ×16 at 0.6307 0.3452 0.5330; neighbours 1 Se at 2.39 Å, 2 Ta at 2.63–2.70 Å
Se ×16 at 0.6295 0.9670 0.3452; neighbours 1 Se at 2.40 Å, 2 Ta at 2.61–2.69 Å
I ×8 at 0.5953 0.2500 0.7500
Volume 287.4 Å³ per formula unit, formation energy -6.54 eV per formula unit

### CrV3O8
Space group Cm (No. 8), 24 atoms in the conventional cell
Cell: a = 11.905 Å, b = 3.751 Å, c = 6.361 Å, β = 106.99 °
V ×2 at 0.5955 0.0000 0.6976; neighbours 6 O at 1.68–2.06 Å
V ×2 at 0.8988 0.5000 0.2741; neighbours 6 O at 1.63–2.33 Å
V ×2 at 0.7042 0.0000 0.2880; neighbours 6 O at 1.65–2.17 Å
Cr ×2 at 0.7899 0.5000 0.6847; neighbours 6 O at 1.92–2.01 Å
O ×2 at 0.8705 0.0000 0.3121; neighbours 3 V at 1.93 Å
O ×2 at 0.7577 0.0000 0.6440; neighbours 2 Cr at 1.92 Å, 2 V at 2.06–2.17 Å
O ×2 at 0.6454 0.0000 0.0183; neighbours 2 V at 1.65–1.95 Å
O ×2 at 0.5528 0.0000 0.3604; neighbours 3 V at 1.75–2.05 Å
O ×2 at 0.9494 0.5000 0.6573; neighbours 2 V at 1.68–2.33 Å, 1 Cr at 1.96 Å
O ×2 at 0.8599 0.5000 0.0057; neighbours 1 V at 1.63 Å, 1 Cr at 1.97 Å
O ×2 at 0.7437 0.5000 0.3544; neighbours 3 V at 1.95–2.06 Å, 1 Cr at 2.01 Å
O ×2 at 0.6323 0.5000 0.7035; neighbours 1 Cr at 1.92 Å, 2 V at 1.92 Å
Volume 135.8 Å³ per formula unit, formation energy -28.89 eV per formula unit

Crystal structures (±0.03 eV per atom)

### FeO2
Space group P1 (No. 1), 48 atoms in the conventional cell
Cell: a = 5.276 Å, b = 5.295 Å, c = 18.894 Å, α = 89.00 °, β = 89.51 °, γ = 64.26 °
Fe ×1 at 0.7544 0.2597 0.1237; neighbours 6 O at 1.81–2.12 Å
Fe ×1 at 0.4718 0.4896 0.2528; neighbours 6 O at 1.81–1.90 Å
Fe ×1 at 0.2410 0.7605 0.1249; neighbours 6 O at 1.76–1.93 Å
Fe ×1 at 0.7594 0.7656 0.4991; neighbours 6 O at 1.85–2.06 Å
Fe ×1 at 0.2499 0.7660 0.3793; neighbours 6 O at 1.83–1.94 Å
Fe ×1 at 0.7699 0.7932 0.2569; neighbours 6 O at 1.89–2.21 Å
Fe ×1 at 0.2575 0.2504 0.7437; neighbours 6 O at 1.85–2.03 Å
Fe ×1 at 0.7544 0.2627 0.3791; neighbours 6 O at 1.83–1.94 Å
Fe ×1 at 0.7597 0.2600 0.6221; neighbours 6 O at 1.85–2.02 Å
Fe ×1 at 0.2617 0.2675 0.4996; neighbours 6 O at 1.85–2.09 Å
Fe ×1 at 0.2605 0.7592 0.6221; neighbours 6 O at 1.85–2.02 Å
Fe ×1 at 0.7541 0.2535 0.8663; neighbours 6 O at 1.79–2.10 Å
Fe ×1 at 0.2684 0.7401 0.8664; neighbours 6 O at 1.79–2.05 Å
Fe ×1 at 0.7626 0.7553 0.7461; neighbours 6 O at 1.85–2.05 Å
Fe ×1 at 0.9741 0.9566 0.9975; neighbours 6 O at 1.78–1.92 Å
Fe ×1 at 0.2766 0.2696 0.0045; neighbours 6 O at 1.90–2.25 Å
O ×1 at 0.3304 0.8761 0.0406; neighbours 3 Fe at 1.83–2.08 Å
O ×1 at 0.1061 0.0994 0.1603; neighbours 2 Fe at 1.76–1.81 Å
O ×1 at 0.8935 0.3127 0.0372; neighbours 3 Fe at 1.85–2.03 Å
O ×1 at 0.8938 0.8509 0.0833; neighbours 3 Fe at 1.81–2.12 Å
O ×1 at 0.5933 0.6319 0.1732; neighbours 4 Fe at 1.90–2.21 Å
O ×1 at 0.8240 0.4039 0.2943; neighbours 3 Fe at 1.86–2.07 Å
O ×1 at 0.6157 0.1494 0.2102; neighbours 3 Fe at 1.82–1.97 Å
O ×1 at 0.6035 0.6134 0.4192; neighbours 3 Fe at 1.84–2.06 Å
O ×1 at 0.3829 0.8397 0.2941; neighbours 3 Fe at 1.85–2.07 Å
O ×1 at 0.3924 0.3898 0.0874; neighbours 3 Fe at 1.86–1.92 Å
O ×1 at 0.3818 0.3964 0.3387; neighbours 3 Fe at 1.81–1.94 Å
O ×1 at 0.1293 0.6222 0.2089; neighbours 3 Fe at 1.83–1.93 Å
O ×1 at 0.4083 0.9143 0.5414; neighbours 3 Fe at 1.85–2.02 Å
O ×1 at 0.1112 0.1202 0.4153; neighbours 3 Fe at 1.83–2.09 Å
O ×1 at 0.1135 0.6231 0.4559; neighbours 3 Fe at 1.87–1.90 Å
O ×1 at 0.1105 0.1070 0.6649; neighbours 3 Fe at 1.85–1.99 Å
O ×1 at 0.9101 0.4125 0.5414; neighbours 3 Fe at 1.85–2.02 Å
O ×1 at 0.8881 0.9043 0.3402; neighbours 3 Fe at 1.88–1.89 Å
O ×1 at 0.9099 0.9122 0.5792; neighbours 3 Fe at 1.85–2.03 Å
O ×1 at 0.6157 0.1216 0.4559; neighbours 3 Fe at 1.87–1.90 Å
O ×1 at 0.6106 0.6072 0.6650; neighbours 3 Fe at 1.85–2.05 Å
O ×1 at 0.9099 0.3988 0.7880; neighbours 3 Fe at 1.85–1.99 Å
O ×1 at 0.6100 0.1056 0.7021; neighbours 3 Fe at 1.85–2.02 Å
O ×1 at 0.6116 0.5937 0.9055; neighbours 2 Fe at 1.79 Å
O ×1 at 0.4075 0.9006 0.7882; neighbours 3 Fe at 1.86–1.98 Å
O ×1 at 0.4101 0.4126 0.5790; neighbours 3 Fe at 1.85–2.01 Å
O ×1 at 0.4016 0.3897 0.8264; neighbours 3 Fe at 1.84–2.03 Å
O ×1 at 0.1112 0.6049 0.7021; neighbours 3 Fe at 1.85–2.02 Å
O ×1 at 0.1092 0.0931 0.9193; neighbours 4 Fe at 1.90–2.25 Å
O ×1 at 0.1176 0.6222 0.9551; neighbours 3 Fe at 1.80–2.05 Å
O ×1 at 0.9114 0.9006 0.8262; neighbours 3 Fe at 1.86–2.02 Å
O ×1 at 0.6353 0.0964 0.9572; neighbours 3 Fe at 1.78–2.10 Å
Volume 29.7 Å³ per formula unit, formation energy -3.67 eV per formula unit

---

### SiC4N4O4
Space group P2_1/c (No. 14), 52 atoms in the conventional cell
Cell: a = 10.458 Å, b = 7.279 Å, c = 9.513 Å, β = 97.64 °
Si ×4 at 0.7208 0.3573 0.8953; neighbours 4 N at 1.68 Å
C ×4 at 0.5285 0.3442 0.6581; neighbours 1 O at 1.17 Å, 1 N at 1.20 Å
C ×4 at 0.7027 0.5867 0.1260; neighbours 1 O at 1.17 Å, 1 N at 1.20 Å
C ×4 at 0.9460 0.5344 0.8236; neighbours 1 O at 1.17 Å, 1 N at 1.19 Å
C ×4 at 0.8184 0.0053 0.9681; neighbours 1 O at 1.17 Å, 1 N at 1.20 Å
N ×4 at 0.7499 0.1343 0.9344; neighbours 1 C at 1.20 Å, 1 Si at 1.68 Å
N ×4 at 0.8494 0.4519 0.8352; neighbours 1 C at 1.19 Å, 1 Si at 1.68 Å
N ×4 at 0.6846 0.4637 0.0419; neighbours 1 C at 1.20 Å, 1 Si at 1.68 Å
N ×4 at 0.5914 0.3742 0.7705; neighbours 1 C at 1.20 Å, 1 Si at 1.68 Å
O ×4 at 0.4631 0.3195 0.5507; neighbours 1 C at 1.17 Å
O ×4 at 0.0412 0.6124 0.8093; neighbours 1 C at 1.17 Å
O ×4 at 0.8800 0.8748 0.0009; neighbours 1 C at 1.17 Å
O ×4 at 0.7158 0.7013 0.2123; neighbours 1 C at 1.17 Å
Volume 179.4 Å³ per formula unit, formation energy -9.45 eV per formula unit